Crystal structures (calculated, ±5 kJ/mol per atom)

MgY2V2O7
Space group C2 (No. 5), 24 atoms in the conventional cell
Cell: a = 6.346 Å, b = 9.788 Å, c = 5.380 Å, β = 102.55 °
Y ×2 at 0.5000 0.8125 0.5000; neighbours 6 O at 2.25–2.42 Å
Y ×2 at 0.5000 0.1667 0.5000; neighbours 6 O at 2.21–2.24 Å
Mg ×2 at 0.5000 0.2926 0.0000; neighbours 5 O at 1.94–2.20 Å
V ×4 at 0.2633 0.0001 0.8889; neighbours 5 O at 1.90–2.13 Å
O ×4 at 0.2124 0.8206 0.7306; neighbours 1 V at 1.95 Å, 1 Mg at 2.20 Å, 2 Y at 2.21–2.42 Å
O ×4 at 0.2628 0.1882 0.7517; neighbours 1 V at 1.98 Å, 1 Mg at 2.05 Å, 2 Y at 2.24–2.26 Å
O ×4 at 0.4379 0.9899 0.2281; neighbours 2 V at 1.92–2.13 Å, 2 Y at 2.24 Å
O ×2 at 0.5000 0.4908 0.0000; neighbours 2 V at 1.90 Å, 1 Mg at 1.94 Å
Volume 163.1 Å³ per formula unit, formation energy -3521 kJ/mol

---

BaReH9
Space group R32 (No. 155), 33 atoms in the conventional cell
Cell: a = 6.976 Å, c = 7.379 Å
Ba ×3 at 0.3333 0.6667 0.6667; neighbours 18 H at 2.77–2.99 Å
Re ×3 at 0.0000 0.0000 0.5000; neighbours 9 H at 1.66–1.69 Å
H ×9 at 0.2386 0.0000 0.5000; neighbours 1 Re at 1.66 Å, 2 Ba at 2.98 Å
H ×18 at 0.1629 0.1791 0.6619; neighbours 1 Re at 1.69 Å, 2 Ba at 2.77–2.99 Å
Volume 103.6 Å³ per formula unit, formation energy -207 kJ/mol